## Crystal structures (calculated, ±0.7 kcal/mol per atom)

C4SeBr4
Space group P2_1/c (No. 14), 36 atoms in the conventional cell
Cell: a = 14.737 Å, b = 4.005 Å, c = 13.814 Å, β = 96.70 °
C ×4 at 0.2025 0.3599 0.9643; neighbours 1 C at 1.36 Å, 1 Br at 1.85 Å, 1 Se at 1.87 Å
C ×4 at 0.3551 0.4063 0.8922; neighbours 1 C at 1.36 Å, 1 Br at 1.86 Å, 1 Se at 1.86 Å
C ×4 at 0.2825 0.5425 0.8361; neighbours 2 C at 1.36–1.44 Å, 1 Br at 1.87 Å
C ×4 at 0.1970 0.5160 0.8762; neighbours 2 C at 1.36–1.44 Å, 1 Br at 1.87 Å
Se ×4 at 0.3219 0.2742 0.5075; neighbours 2 C at 1.86 Å
Br ×4 at 0.1081 0.2267 0.5384; neighbours 1 C at 1.85 Å
Br ×4 at 0.4744 0.3744 0.8625; neighbours 1 C at 1.86 Å
Br ×4 at 0.2924 0.7480 0.7162; neighbours 1 C at 1.87 Å
Br ×4 at 0.9122 0.1804 0.6891; neighbours 1 C at 1.87 Å
Volume 202.4 Å³ per formula unit, formation energy 58 kcal/mol

SrZnO5
Space group Cm (No. 8), 14 atoms in the conventional cell
Cell: a = 12.134 Å, b = 4.942 Å, c = 3.244 Å, β = 105.39 °
Sr ×2 at 0.6446 0.5000 0.8681; neighbours 8 O at 2.53–2.80 Å
Zn ×2 at 0.9043 0.5000 0.1275; neighbours 4 O at 1.95–2.02 Å
O ×4 at 0.0640 0.3454 0.2864; neighbours 1 O at 1.53 Å, 1 Zn at 2.02 Å, 2 Sr at 2.53 Å
O ×2 at 0.8554 0.0000 0.1604; neighbours 1 O at 1.20 Å
O ×2 at 0.8113 0.5000 0.5369; neighbours 2 Zn at 1.95 Å, 2 Sr at 2.53 Å
O ×2 at 0.7573 0.0000 0.9502; neighbours 1 O at 1.20 Å, 2 Sr at 2.80 Å
Volume 93.8 Å³ per formula unit, formation energy -186 kcal/mol

Ba3MgV2O8
Space group C2 (No. 5), 28 atoms in the conventional cell
Cell: a = 10.006 Å, b = 5.744 Å, c = 7.840 Å, β = 113.35 °
Ba ×4 at 0.7076 0.4735 0.6248; neighbours 10 O at 2.65–3.12 Å
Ba ×2 at 0.5000 0.4522 0.0000; neighbours 10 O at 2.73–3.03 Å
Mg ×2 at 0.0000 0.4925 0.5000; neighbours 6 O at 2.01–2.21 Å
V ×4 at 0.6317 0.9715 0.8357; neighbours 5 O at 1.77–2.34 Å
O ×4 at 0.7295 0.1385 0.0369; neighbours 2 V at 1.77–2.34 Å, 3 Ba at 2.65–3.03 Å
O ×4 at 0.5037 0.2104 0.7018; neighbours 1 V at 1.89 Å, 1 Mg at 2.01 Å, 4 Ba at 2.73–3.09 Å
O ×4 at 0.7173 0.9715 0.6689; neighbours 1 V at 1.83 Å, 1 Mg at 2.05 Å, 4 Ba at 2.69–2.99 Å
O ×4 at 0.9894 0.2617 0.7199; neighbours 1 V at 1.81 Å, 1 Mg at 2.21 Å, 4 Ba at 2.79–3.12 Å
Volume 206.9 Å³ per formula unit, formation energy -918 kcal/mol

RbK2BiCl6
Space group Fm-3m (No. 225), 40 atoms in the conventional cell
Cell: a = 11.361 Å
K ×8 at 0.2500 0.2500 0.7500
Rb ×4 at 0.0000 0.0000 0.5000; neighbours 6 Cl at 3.01 Å
Bi ×4 at 0.5000 0.5000 0.0000; neighbours 6 Cl at 2.67 Å
Cl ×24 at 0.2350 0.5000 0.5000; neighbours 1 Bi at 2.67 Å, 1 Rb at 3.01 Å
Volume 366.6 Å³ per formula unit, formation energy -382 kcal/mol